Relaxed crystal structures (calculated, ±3 kJ/mol per atom)

Li4FeB2O6
Space group P-1 (No. 2), 52 atoms in the conventional cell
Cell: a = 3.252 Å, b = 12.067 Å, c = 12.070 Å, α = 80.67 °, β = 88.80 °, γ = 89.77 °
Li ×2 at 0.9922 0.8059 0.6374; neighbours 5 O at 1.90–2.29 Å
Li ×2 at 0.0146 0.3058 0.1379; neighbours 5 O at 1.90–2.29 Å
Li ×2 at 0.4786 0.8624 0.1938; neighbours 5 O at 1.89–2.28 Å
Li ×2 at 0.5095 0.3621 0.6944; neighbours 5 O at 1.89–2.29 Å
Li ×2 at 0.4916 0.6504 0.6451; neighbours 4 O at 1.86–1.97 Å
Li ×2 at 0.5178 0.1504 0.1456; neighbours 4 O at 1.86–1.97 Å
Li ×2 at 0.9639 0.8544 0.3494; neighbours 4 O at 1.86–1.97 Å
Li ×2 at 0.9990 0.3546 0.8498; neighbours 4 O at 1.86–1.97 Å
Fe ×1 at 0.5000 0.5000 0.0000; neighbours 6 O at 2.05–2.41 Å
Fe ×1 at 0.0000 0.0000 0.0000; neighbours 6 O at 2.06–2.40 Å
Fe ×1 at 0.5000 0.0000 0.5000; neighbours 6 O at 2.05–2.41 Å
Fe ×1 at 0.0000 0.5000 0.5000; neighbours 6 O at 2.05–2.41 Å
B ×2 at 0.9876 0.0326 0.2672; neighbours 3 O at 1.35–1.41 Å
B ×2 at 0.9871 0.5327 0.7670; neighbours 3 O at 1.35–1.41 Å
B ×2 at 0.4748 0.7328 0.4670; neighbours 3 O at 1.35–1.41 Å
B ×2 at 0.5155 0.2327 0.9675; neighbours 3 O at 1.35–1.41 Å
O ×2 at 0.9732 0.0021 0.3851; neighbours 1 B at 1.41 Å, 2 Li at 1.90–2.29 Å, 2 Fe at 2.05–2.22 Å
O ×2 at 0.9737 0.5024 0.8850; neighbours 1 B at 1.41 Å, 2 Li at 1.90–2.29 Å, 2 Fe at 2.05–2.22 Å
O ×2 at 0.4661 0.6149 0.4976; neighbours 1 B at 1.41 Å, 2 Li at 1.90–2.29 Å, 2 Fe at 2.05–2.22 Å
O ×2 at 0.5307 0.1148 0.9978; neighbours 1 B at 1.41 Å, 2 Li at 1.90–2.28 Å, 2 Fe at 2.06–2.21 Å
O ×2 at 0.5038 0.7987 0.5493; neighbours 1 B at 1.38 Å, 3 Li at 1.94–1.97 Å, 1 Fe at 2.41 Å
O ×2 at 0.5225 0.2988 0.0501; neighbours 1 B at 1.37 Å, 3 Li at 1.95–1.97 Å, 1 Fe at 2.41 Å
O ×2 at 0.9730 0.9502 0.2009; neighbours 1 B at 1.37 Å, 3 Li at 1.94–1.97 Å, 1 Fe at 2.40 Å
O ×2 at 0.0068 0.4499 0.7012; neighbours 1 B at 1.37 Å, 3 Li at 1.95–1.97 Å, 1 Fe at 2.41 Å
O ×2 at 0.0144 0.1428 0.2222; neighbours 1 B at 1.35 Å, 4 Li at 1.86–2.06 Å
O ×2 at 0.9846 0.6429 0.7218; neighbours 1 B at 1.35 Å, 4 Li at 1.86–2.06 Å
O ×2 at 0.4622 0.7779 0.3569; neighbours 1 B at 1.35 Å, 4 Li at 1.86–2.06 Å
O ×2 at 0.4963 0.2778 0.8574; neighbours 1 B at 1.35 Å, 4 Li at 1.86–2.06 Å
Volume 116.8 Å³ per formula unit, formation energy -2983 kJ/mol

Li3Fe8B8O24
Space group P1 (No. 1), 43 atoms in the conventional cell
Cell: a = 5.136 Å, b = 8.946 Å, c = 10.003 Å, α = 90.03 °, β = 90.78 °, γ = 90.05 °
Li ×1 at 0.3434 0.3272 0.3588; neighbours 4 O at 1.86–2.04 Å
Li ×1 at 0.6560 0.6737 0.6636; neighbours 4 O at 1.89–2.07 Å
Li ×1 at 0.6864 0.6781 0.1757; neighbours 4 O at 1.91–2.16 Å
Fe ×1 at 0.1578 0.8438 0.6268; neighbours 5 O at 1.87–2.09 Å
Fe ×1 at 0.1681 0.5007 0.1269; neighbours 5 O at 1.86–2.14 Å
Fe ×1 at 0.3238 0.9950 0.8806; neighbours 5 O at 1.82–2.03 Å
Fe ×1 at 0.3289 0.6658 0.3848; neighbours 5 O at 1.93–2.15 Å
Fe ×1 at 0.6670 0.3274 0.6284; neighbours 5 O at 1.87–2.08 Å
Fe ×1 at 0.6812 0.0102 0.1298; neighbours 5 O at 1.92–2.02 Å
Fe ×1 at 0.8496 0.1491 0.3769; neighbours 5 O at 1.90–2.18 Å
Fe ×1 at 0.8168 0.4962 0.8792; neighbours 5 O at 1.92–2.28 Å
B ×1 at 0.1663 0.5037 0.6251; neighbours 3 O at 1.34–1.40 Å
B ×1 at 0.1733 0.8288 0.1270; neighbours 3 O at 1.35–1.40 Å
B ×1 at 0.3460 0.0029 0.3789; neighbours 3 O at 1.35–1.39 Å
B ×1 at 0.3175 0.6685 0.8736; neighbours 3 O at 1.34–1.40 Å
B ×1 at 0.6564 0.9942 0.6291; neighbours 3 O at 1.36–1.39 Å
B ×1 at 0.6680 0.3395 0.1378; neighbours 3 O at 1.35–1.40 Å
B ×1 at 0.8303 0.4886 0.3761; neighbours 3 O at 1.35–1.39 Å
B ×1 at 0.8303 0.1649 0.8763; neighbours 3 O at 1.34–1.39 Å
O ×1 at 0.0891 0.4866 0.3363; neighbours 1 B at 1.39 Å, 1 Li at 1.95 Å, 2 Fe at 2.07–2.14 Å
O ×1 at 0.0892 0.1476 0.8752; neighbours 1 B at 1.34 Å, 1 Fe at 1.82 Å
O ×1 at 0.1831 0.7966 0.8313; neighbours 1 B at 1.40 Å, 2 Fe at 1.97–2.09 Å
O ×1 at 0.2411 0.8763 0.4364; neighbours 1 B at 1.38 Å, 2 Fe at 1.98–2.01 Å
O ×1 at 0.2182 0.1342 0.3806; neighbours 1 B at 1.35 Å, 1 Li at 1.86 Å, 1 Fe at 1.90 Å
O ×1 at 0.1785 0.5571 0.9373; neighbours 1 B at 1.39 Å, 2 Fe at 1.96–2.01 Å
O ×1 at 0.3144 0.3800 0.6212; neighbours 1 B at 1.34 Å, 1 Fe at 1.87 Å
O ×1 at 0.3293 0.9397 0.0759; neighbours 1 B at 1.38 Å, 2 Fe at 1.98–2.01 Å
O ×1 at 0.2798 0.6418 0.5934; neighbours 1 B at 1.40 Å, 2 Fe at 1.94–2.12 Å, 1 Li at 2.07 Å
O ×1 at 0.2984 0.6998 0.1728; neighbours 1 B at 1.40 Å, 2 Fe at 1.95–2.15 Å, 1 Li at 2.00 Å
O ×1 at 0.4090 0.3499 0.1598; neighbours 1 B at 1.35 Å, 1 Fe at 1.86 Å, 1 Li at 2.03 Å
O ×1 at 0.4086 0.9941 0.6827; neighbours 1 B at 1.39 Å, 2 Fe at 1.94–2.03 Å
O ×1 at 0.5895 0.9927 0.3211; neighbours 1 B at 1.39 Å, 2 Fe at 1.98–2.01 Å
O ×1 at 0.5735 0.6554 0.8498; neighbours 1 B at 1.34 Å, 1 Fe at 1.92 Å, 1 Li at 1.92 Å
O ×1 at 0.7147 0.2906 0.8216; neighbours 1 B at 1.38 Å, 2 Fe at 1.97–2.00 Å
O ×1 at 0.7183 0.3579 0.4246; neighbours 1 B at 1.39 Å, 2 Fe at 2.04–2.08 Å, 1 Li at 2.04 Å
O ×1 at 0.6891 0.6144 0.3599; neighbours 1 B at 1.35 Å, 1 Fe at 1.93 Å, 1 Li at 1.93 Å
O ×1 at 0.6713 0.0570 0.9328; neighbours 1 B at 1.39 Å, 2 Fe at 1.93–2.02 Å
O ×1 at 0.8006 0.4653 0.0919; neighbours 1 B at 1.40 Å, 2 Fe at 1.94–2.15 Å, 1 Li at 2.16 Å
O ×1 at 0.7949 0.8648 0.6255; neighbours 1 B at 1.36 Å, 1 Fe at 1.87 Å, 1 Li at 1.89 Å
O ×1 at 0.7543 0.1245 0.5790; neighbours 1 B at 1.37 Å, 2 Fe at 1.94–2.10 Å
O ×1 at 0.8027 0.2109 0.1675; neighbours 1 B at 1.37 Å, 2 Fe at 1.94–2.18 Å
O ×1 at 0.9112 0.8415 0.1330; neighbours 1 B at 1.35 Å, 1 Li at 1.91 Å, 1 Fe at 1.92 Å
O ×1 at 0.9031 0.5029 0.6562; neighbours 1 B at 1.39 Å, 1 Li at 1.99 Å, 2 Fe at 2.00–2.28 Å
Volume 459.5 Å³ per formula unit, formation energy -8970 kJ/mol

Li3Fe8B8O24
Space group P1 (No. 1), 43 atoms in the conventional cell
Cell: a = 5.149 Å, b = 8.920 Å, c = 11.079 Å, α = 112.75 °, β = 102.62 °, γ = 90.52 °
Li ×1 at 0.2797 0.9015 0.8480; neighbours 4 O at 1.91–2.10 Å
Li ×1 at 0.9735 0.3118 0.6683; neighbours 4 O at 1.88–2.13 Å
Li ×1 at 0.7309 0.1042 0.1616; neighbours 4 O at 1.91–2.05 Å
Fe ×1 at 0.7460 0.4259 0.1287; neighbours 5 O at 1.90–2.12 Å
Fe ×1 at 0.7878 0.1165 0.8804; neighbours 5 O at 1.89–2.09 Å
Fe ×1 at 0.5303 0.5219 0.3707; neighbours 5 O at 1.83–2.07 Å
Fe ×1 at 0.9720 0.9538 0.6226; neighbours 5 O at 1.92–2.27 Å
Fe ×1 at 0.0341 0.0319 0.3849; neighbours 5 O at 1.88–2.15 Å
Fe ×1 at 0.4691 0.4912 0.6313; neighbours 5 O at 1.88–2.02 Å
Fe ×1 at 0.2182 0.8898 0.1259; neighbours 5 O at 1.89–2.05 Å
Fe ×1 at 0.2759 0.5853 0.8880; neighbours 5 O at 1.92–2.25 Å
B ×1 at 0.9827 0.6312 0.6315; neighbours 3 O at 1.34–1.40 Å
B ×1 at 0.2354 0.2269 0.1292; neighbours 3 O at 1.37–1.39 Å
B ×1 at 0.4822 0.1581 0.6330; neighbours 3 O at 1.36–1.40 Å
B ×1 at 0.7386 0.7467 0.1282; neighbours 3 O at 1.33–1.42 Å
B ×1 at 0.5191 0.8554 0.3745; neighbours 3 O at 1.33–1.40 Å
B ×1 at 0.2762 0.2541 0.8783; neighbours 3 O at 1.34–1.40 Å
B ×1 at 0.0267 0.3652 0.3760; neighbours 3 O at 1.36–1.38 Å
B ×1 at 0.7710 0.7799 0.8777; neighbours 3 O at 1.37–1.39 Å
O ×1 at 0.9590 0.2218 0.0874; neighbours 1 B at 1.39 Å, 1 Li at 2.05 Å, 2 Fe at 2.08 Å
O ×1 at 0.8775 0.4717 0.3361; neighbours 1 B at 1.37 Å, 2 Fe at 1.93–2.12 Å
O ×1 at 0.6612 0.9216 0.8873; neighbours 1 B at 1.37 Å, 1 Fe at 1.89 Å, 1 Li at 1.91 Å
O ×1 at 0.1194 0.7740 0.6588; neighbours 1 B at 1.34 Å, 1 Fe at 1.92 Å, 1 Li at 1.94 Å
O ×1 at 0.7110 0.5996 0.5740; neighbours 1 B at 1.38 Å, 2 Fe at 1.92–2.07 Å
O ×1 at 0.3949 0.3715 0.1758; neighbours 1 B at 1.37 Å, 2 Fe at 2.01–2.09 Å
O ×1 at 0.8801 0.6222 0.1244; neighbours 1 B at 1.33 Å, 1 Fe at 1.90 Å
O ×1 at 0.6423 0.0610 0.6821; neighbours 1 B at 1.38 Å, 2 Fe at 2.02–2.06 Å
O ×1 at 0.1434 0.1013 0.8459; neighbours 1 B at 1.40 Å, 1 Li at 1.93 Å, 2 Fe at 1.95–2.27 Å
O ×1 at 0.7895 0.9074 0.4238; neighbours 1 B at 1.38 Å, 2 Fe at 1.89–2.07 Å
O ×1 at 0.4158 0.7165 0.3716; neighbours 1 B at 1.33 Å, 1 Fe at 1.83 Å
O ×1 at 0.5493 0.2795 0.9286; neighbours 1 B at 1.38 Å, 2 Fe at 1.90–2.10 Å
O ×1 at 0.4627 0.7299 0.0855; neighbours 1 B at 1.38 Å, 2 Fe at 1.90–2.06 Å
O ×1 at 0.2051 0.1182 0.5850; neighbours 1 B at 1.40 Å, 2 Fe at 2.02–2.10 Å, 1 Li at 2.13 Å
O ×1 at 0.8691 0.9055 0.1719; neighbours 1 B at 1.42 Å, 1 Li at 1.95 Å, 2 Fe at 1.97–2.15 Å
O ×1 at 0.3546 0.9563 0.3286; neighbours 1 B at 1.40 Å, 2 Fe at 1.93–2.04 Å
O ×1 at 0.1329 0.3703 0.8565; neighbours 1 B at 1.34 Å, 1 Fe at 1.92 Å, 1 Li at 1.92 Å
O ×1 at 0.6041 0.6366 0.8254; neighbours 1 B at 1.38 Å, 2 Fe at 1.99–2.07 Å
O ×1 at 0.2973 0.4091 0.4324; neighbours 1 B at 1.38 Å, 2 Fe at 1.95–2.02 Å
O ×1 at 0.9140 0.2164 0.3567; neighbours 1 B at 1.36 Å, 1 Fe at 1.88 Å, 1 Li at 2.00 Å
O ×1 at 0.5970 0.2951 0.6320; neighbours 1 B at 1.36 Å, 1 Fe at 1.88 Å, 1 Li at 1.88 Å
O ×1 at 0.3494 0.0866 0.1237; neighbours 1 B at 1.37 Å, 1 Fe at 1.89 Å, 1 Li at 1.91 Å
O ×1 at 0.1118 0.5108 0.6652; neighbours 1 B at 1.40 Å, 1 Li at 1.92 Å, 2 Fe at 1.95–2.25 Å
O ×1 at 0.0456 0.7820 0.9234; neighbours 1 B at 1.39 Å, 2 Fe at 2.05–2.09 Å, 1 Li at 2.10 Å
Volume 455.5 Å³ per formula unit, formation energy -8990 kJ/mol

Li2Fe3B3O9
Space group P1 (No. 1), 34 atoms in the conventional cell
Cell: a = 6.079 Å, b = 8.023 Å, c = 8.061 Å, α = 60.17 °, β = 86.65 °, γ = 87.90 °
Li ×1 at 0.9973 0.7155 0.3097; neighbours 4 O at 1.91–1.98 Å
Li ×1 at 0.5020 0.9876 0.7185; neighbours 4 O at 1.92–2.02 Å
Li ×1 at 0.0094 0.3011 0.9763; neighbours 4 O at 1.91–2.02 Å
Li ×1 at 0.4969 0.3034 0.9718; neighbours 4 O at 1.92–2.00 Å
Fe ×1 at 0.2386 0.6379 0.0095; neighbours 5 O at 1.84–2.02 Å
Fe ×1 at 0.7353 0.6414 0.0122; neighbours 5 O at 1.91–2.19 Å
Fe ×1 at 0.7837 0.3439 0.6353; neighbours 5 O at 1.96–2.18 Å
Fe ×1 at 0.2875 0.3742 0.6023; neighbours 5 O at 1.99–2.21 Å
Fe ×1 at 0.2294 0.0008 0.3703; neighbours 5 O at 1.92–2.21 Å
Fe ×1 at 0.7346 0.0073 0.3679; neighbours 5 O at 1.86–2.03 Å
B ×1 at 0.5012 0.3248 0.3265; neighbours 3 O at 1.37–1.39 Å
B ×1 at 0.0043 0.3372 0.3270; neighbours 3 O at 1.35–1.40 Å
B ×1 at 0.2475 0.0036 0.0001; neighbours 3 O at 1.36–1.40 Å
B ×1 at 0.7458 0.0040 0.0100; neighbours 3 O at 1.36–1.38 Å
B ×1 at 0.5013 0.6615 0.6711; neighbours 3 O at 1.35–1.39 Å
B ×1 at 0.9951 0.6662 0.6679; neighbours 3 O at 1.36–1.39 Å
O ×1 at 0.7591 0.9027 0.2069; neighbours 1 B at 1.38 Å, 1 Fe at 1.86 Å, 1 Li at 1.95 Å
O ×1 at 0.2228 0.9051 0.1946; neighbours 1 B at 1.36 Å, 1 Li at 1.91 Å, 1 Fe at 1.92 Å
O ×1 at 0.9866 0.5362 0.2079; neighbours 1 B at 1.40 Å, 1 Li at 1.98 Å, 2 Fe at 2.02–2.10 Å
O ×1 at 0.4525 0.5160 0.2153; neighbours 1 B at 1.37 Å, 2 Fe at 1.99–2.19 Å
O ×1 at 0.9594 0.8597 0.5515; neighbours 1 B at 1.37 Å, 2 Fe at 1.96–2.08 Å
O ×1 at 0.4882 0.8595 0.5581; neighbours 1 B at 1.39 Å, 2 Fe at 2.01–2.12 Å, 1 Li at 2.02 Å
O ×1 at 0.2496 0.9012 0.9019; neighbours 1 B at 1.40 Å, 1 Fe at 1.84 Å, 1 Li at 1.95 Å
O ×1 at 0.7144 0.9126 0.9101; neighbours 1 B at 1.36 Å, 1 Fe at 1.91 Å, 1 Li at 1.92 Å
O ×1 at 0.0121 0.5503 0.5885; neighbours 1 B at 1.36 Å, 1 Li at 1.97 Å, 2 Fe at 2.07–2.12 Å
O ×1 at 0.5245 0.5397 0.6011; neighbours 1 B at 1.35 Å, 2 Fe at 1.99–2.11 Å
O ×1 at 0.4908 0.2028 0.2509; neighbours 1 B at 1.39 Å, 1 Li at 1.98 Å, 2 Fe at 2.02–2.13 Å
O ×1 at 0.9633 0.2188 0.2527; neighbours 1 B at 1.39 Å, 1 Li at 1.99 Å, 2 Fe at 2.03–2.21 Å
O ×1 at 0.5651 0.2473 0.5114; neighbours 1 B at 1.37 Å, 1 Li at 1.95 Å, 2 Fe at 2.09–2.21 Å
O ×1 at 0.0664 0.2637 0.5089; neighbours 1 B at 1.35 Å, 2 Fe at 2.01–2.18 Å
O ×1 at 0.0141 0.5886 0.8635; neighbours 1 B at 1.39 Å, 1 Li at 2.02 Å, 2 Fe at 2.02–2.17 Å
O ×1 at 0.4908 0.5869 0.8686; neighbours 1 B at 1.39 Å, 1 Li at 2.00 Å, 2 Fe at 2.01–2.12 Å
O ×1 at 0.2662 0.1999 0.8987; neighbours 1 B at 1.37 Å, 2 Li at 1.92–1.95 Å, 1 Fe at 2.08 Å
O ×1 at 0.7641 0.2015 0.9160; neighbours 1 B at 1.38 Å, 2 Li at 1.91 Å, 1 Fe at 1.96 Å
Volume 170.2 Å³ per formula unit, formation energy -3576 kJ/mol